## Average Li voltages between lowest structures, 0 K (calculated, ±0.13 V)

Co3CrO8: step Li2Co3CrO8 to Li4Co3CrO8; Li per unit of it 2 to 4; voltage against Li metal 3.66 V.

---

| composition without Li | step | Li per unit of it | voltage against Li metal (V) |
| --- | --- | --- | --- |
| Co3FeO8 | Li2Co3FeO8 to Li4Co3FeO8 | 2 to 4 | 3.54 |

---

## Average Li voltages between lowest structures, 0 K (±0.16 V)

composition without Li  step                      Li per unit of it  voltage against Li metal (V)
Co3MnO8                 Li2Co3MnO8 to Li3Co3MnO8  2 to 3             3.27
Co3MnO8                 Li3Co3MnO8 to Li4Co3MnO8  3 to 4             3.15
Co3NiO8                 Li2Co3NiO8 to Li3Co3NiO8  2 to 3             3.55
Co3NiO8                 Li3Co3NiO8 to Li4Co3NiO8  3 to 4             3.36
Co3O4                   Co3O4 to LiCo3O4          0 to 1             2.04